Relaxed crystal structures (calculated, ±5 kJ/mol per atom)

### NbTeI3
Space group P2/c (No. 13), 20 atoms in the conventional cell
Cell: a = 7.069 Å, b = 7.375 Å, c = 13.411 Å, β = 98.71 °
Nb ×4 at 0.4345 0.6448 0.3481; neighbours 5 I at 2.77–2.95 Å, 2 Te at 2.78–2.88 Å
Te ×4 at 0.6779 0.9184 0.3021; neighbours 1 Te at 2.69 Å, 2 Nb at 2.78–2.88 Å
I ×4 at 0.6544 0.6882 0.5464; neighbours 2 Nb at 2.89–2.95 Å
I ×4 at 0.1377 0.8004 0.4315; neighbours 1 Nb at 2.77 Å
I ×4 at 0.2389 0.4395 0.1911; neighbours 2 Nb at 2.78–2.88 Å
Volume 172.8 Å³ per formula unit, formation energy -260 kJ/mol

---

### YbRu2P2
Space group I4/mmm (No. 139), 10 atoms in the conventional cell
Cell: a = 4.022 Å, c = 9.489 Å
Yb ×2 at 0.0000 0.0000 0.0000; neighbours 10 P at 3.09–3.55 Å, 8 Ru at 3.11 Å, 4 Yb at 4.02 Å
P ×4 at 0.5000 0.5000 0.8738; neighbours 4 Ru at 2.33 Å, 1 P at 2.40 Å, 5 Yb at 3.09–3.55 Å
Ru ×4 at 0.0000 0.5000 0.7500; neighbours 4 P at 2.33 Å, 4 Ru at 2.84 Å, 4 Yb at 3.11 Å
Volume 76.8 Å³ per formula unit, formation energy -460 kJ/mol
Same arrangement of atoms: ThOs2Si2, DyRh2Si2, NdIr2Si2, SmNi2Si2